## Crystal structures (computed, from a machine-learned potential, ±0.03 eV per atom)

### LiScS2
Space group R-3m (No. 166), 12 atoms in the conventional cell
Cell: a = 3.666 Å, c = 18.078 Å
Li ×3 at 0.3333 0.6667 0.6667; neighbours 6 S at 2.63 Å
Sc ×3 at 0.6667 0.3333 0.8333; neighbours 6 S at 2.57 Å
S ×6 at 0.0000 0.0000 0.7528; neighbours 3 Sc at 2.57 Å, 3 Li at 2.63 Å
Volume 70.2 Å³ per formula unit, formation energy -8.23 eV per formula unit

---

### Li2SiS3
Space group Cmc2_1 (No. 36), 24 atoms in the conventional cell
Cell: a = 11.538 Å, b = 6.696 Å, c = 5.925 Å
Li ×8 at 0.8343 0.6544 0.0088; neighbours 4 S at 2.39–2.49 Å
Si ×4 at 0.0000 0.1644 0.9977; neighbours 4 S at 2.07–2.21 Å
S ×8 at 0.8479 0.6926 0.4094; neighbours 1 Si at 2.07 Å, 3 Li at 2.39–2.41 Å
S ×4 at 0.0000 0.1409 0.3706; neighbours 2 Si at 2.18–2.21 Å, 2 Li at 2.49 Å
Volume 114.4 Å³ per formula unit, formation energy -7.46 eV per formula unit

---

### LiSmS2
Space group I4_1/amd (No. 141), 16 atoms in the conventional cell, origin choice 2
Cell: a = 5.501 Å, c = 11.215 Å
Li ×4 at 0.5000 0.7500 0.3750; neighbours 6 S at 2.75–2.84 Å
Sm ×4 at 0.0000 0.2500 0.3750; neighbours 6 S at 2.75–2.77 Å
S ×8 at 0.0000 0.2500 0.1283; neighbours 3 Li at 2.75–2.84 Å, 3 Sm at 2.75–2.77 Å
Volume 84.8 Å³ per formula unit, formation energy -8.25 eV per formula unit

---

### Li2SnS3
Space group C2/c (No. 15), 48 atoms in the conventional cell
Cell: a = 6.353 Å, b = 11.008 Å, c = 12.305 Å, β = 99.88 °
Li ×8 at 0.7444 0.5849 0.4999; neighbours 6 S at 2.54–2.70 Å
Li ×4 at 0.5000 0.9170 0.7500; neighbours 6 S at 2.64–2.66 Å
Li ×4 at 0.7500 0.7500 0.0000; neighbours 6 S at 2.55–2.68 Å
Sn ×4 at 0.5000 0.5835 0.7500; neighbours 6 S at 2.53 Å
Sn ×4 at 0.0000 0.7499 0.7500; neighbours 6 S at 2.53 Å
S ×8 at 0.6127 0.5828 0.1302; neighbours 2 Sn at 2.53 Å, 4 Li at 2.54–2.68 Å
S ×8 at 0.6346 0.7428 0.6301; neighbours 2 Sn at 2.53 Å, 4 Li at 2.54–2.68 Å
S ×8 at 0.8661 0.5915 0.8717; neighbours 2 Sn at 2.54 Å, 4 Li at 2.55–2.70 Å
Volume 106.0 Å³ per formula unit, formation energy -6.45 eV per formula unit

---

### LiSnS2
Space group R-3m (No. 166), 12 atoms in the conventional cell
Cell: a = 3.742 Å, c = 18.573 Å
Li ×3 at 0.6667 0.3333 0.8333; neighbours 6 S at 2.63 Å
Sn ×3 at 0.3333 0.6667 0.6667; neighbours 6 S at 2.69 Å
S ×6 at 0.0000 0.0000 0.7529; neighbours 3 Li at 2.63 Å, 3 Sn at 2.69 Å
Volume 75.1 Å³ per formula unit, formation energy -3.29 eV per formula unit

---

### Li2ZnSnS4
Space group Pc (No. 7), 16 atoms in the conventional cell
Cell: a = 6.345 Å, b = 6.690 Å, c = 10.125 Å, β = 128.71 °
Li ×2 at 0.0703 0.8337 0.6820; neighbours 4 S at 2.39–2.41 Å
Li ×2 at 0.8176 0.3375 0.4280; neighbours 4 S at 2.40–2.43 Å
Zn ×2 at 0.5653 0.8268 0.1785; neighbours 4 S at 2.33–2.35 Å
Sn ×2 at 0.3165 0.6720 0.4302; neighbours 4 S at 2.38 Å
S ×2 at 0.6857 0.1588 0.1774; neighbours 1 Zn at 2.35 Å, 1 Sn at 2.39 Å, 2 Li at 2.41–2.43 Å
S ×2 at 0.9365 0.3217 0.9269; neighbours 1 Zn at 2.33 Å, 1 Sn at 2.39 Å, 2 Li at 2.39 Å
S ×2 at 0.1965 0.1713 0.6802; neighbours 1 Zn at 2.35 Å, 1 Sn at 2.38 Å, 2 Li at 2.40–2.42 Å
S ×2 at 0.4430 0.6651 0.9340; neighbours 1 Zn at 2.34 Å, 1 Sn at 2.39 Å, 2 Li at 2.41 Å
Volume 167.7 Å³ per formula unit, formation energy -8.72 eV per formula unit

---

### Li2Ta3S6
Space group P6_322 (No. 182), 22 atoms in the conventional cell
Cell: a = 5.752 Å, c = 12.774 Å
Li ×2 at 0.0000 0.0000 0.7500; neighbours 6 S at 2.52 Å
Li ×2 at 0.6667 0.3333 0.7500; neighbours 6 S at 2.52 Å
Ta ×2 at 0.0000 0.0000 0.5000; neighbours 6 S at 2.48 Å
Ta ×4 at 0.6667 0.3333 0.0005; neighbours 6 S at 2.46–2.48 Å
S ×12 at 0.3350 0.3336 0.3777; neighbours 3 Ta at 2.46–2.48 Å, 2 Li at 2.52 Å
Volume 183.0 Å³ per formula unit, formation energy -15.73 eV per formula unit

---

### Li2TeS3
Space group P2_1/c (No. 14), 24 atoms in the conventional cell
Cell: a = 5.370 Å, b = 11.426 Å, c = 7.789 Å, β = 91.48 °
Li ×4 at 0.7603 0.7280 0.8558; neighbours 5 S at 2.50–2.76 Å
Li ×4 at 0.2624 0.5863 0.6312; neighbours 6 S at 2.66–2.80 Å
Te ×4 at 0.2189 0.9130 0.6824; neighbours 3 S at 2.35–2.37 Å
S ×4 at 0.2163 0.4011 0.8632; neighbours 1 Te at 2.36 Å, 3 Li at 2.62–2.80 Å
S ×4 at 0.2439 0.4272 0.3712; neighbours 1 Te at 2.35 Å, 4 Li at 2.50–2.72 Å
S ×4 at 0.2713 0.7446 0.3775; neighbours 1 Te at 2.37 Å, 4 Li at 2.65–2.76 Å
Volume 119.5 Å³ per formula unit, formation energy -4.90 eV per formula unit

---

## Crystal structure (±0.7 kcal/mol per atom)

### Li8TiS6
Space group Pna2_1 (No. 33), 60 atoms in the conventional cell
Cell: a = 14.759 Å, b = 6.841 Å, c = 10.213 Å
Li ×4 at 0.0245 0.0189 0.8066; neighbours 4 S at 2.36–2.81 Å
Li ×4 at 0.0632 0.7750 0.5584; neighbours 4 S at 2.46–2.71 Å
Li ×4 at 0.1128 0.4923 0.1659; neighbours 4 S at 2.42–2.56 Å
Li ×4 at 0.0411 0.4657 0.8416; neighbours 4 S at 2.46–2.53 Å
Li ×4 at 0.1116 0.8764 0.0140; neighbours 4 S at 2.39–2.51 Å
Li ×4 at 0.2158 0.0687 0.8298; neighbours 4 S at 2.46–2.54 Å
Li ×4 at 0.2303 0.1139 0.1717; neighbours 4 S at 2.53–2.67 Å
Li ×4 at 0.2131 0.5161 0.9337; neighbours 4 S at 2.41–2.56 Å
Ti ×4 at 0.1287 0.2651 0.5162; neighbours 4 S at 2.21–2.27 Å
S ×4 at 0.0052 0.2631 0.6460; neighbours 1 Ti at 2.25 Å, 4 Li at 2.36–2.49 Å
S ×4 at 0.1282 0.0167 0.3773; neighbours 1 Ti at 2.21 Å, 4 Li at 2.38–2.67 Å
S ×4 at 0.1159 0.2365 0.9990; neighbours 8 Li at 2.44–2.81 Å
S ×4 at 0.1319 0.7547 0.7843; neighbours 7 Li at 2.42–2.54 Å
S ×4 at 0.1254 0.5393 0.4000; neighbours 1 Ti at 2.22 Å, 4 Li at 2.42–2.53 Å
S ×4 at 0.2607 0.2428 0.6297; neighbours 1 Ti at 2.27 Å, 5 Li at 2.40–2.58 Å
Volume 257.8 Å³ per formula unit, formation energy -503 kcal/mol